Relaxed crystal structures (calculated, ±0.07 eV per atom)

### K2U3H4O6F8
Space group Ama2 (No. 40), 92 atoms in the conventional cell
Cell: a = 12.513 Å, b = 14.033 Å, c = 8.505 Å
K ×4; neighbours 4 F at 2.64–2.89 Å, 4 O at 2.85–3.30 Å
K ×4; neighbours 6 F at 2.59–3.11 Å, 1 H at 2.73 Å
U ×8; neighbours 2 O at 1.76–1.79 Å, 5 F at 2.21–2.41 Å
U ×4; neighbours 2 O at 1.77 Å, 4 F at 2.25–2.29 Å, 1 H at 2.71 Å
H ×4; neighbours 1 K at 2.73 Å
H ×4
H ×4; neighbours 1 U at 2.71 Å
H ×4
O ×8; neighbours 1 U at 1.76 Å
O ×8; neighbours 1 U at 1.79 Å, 1 K at 2.85 Å
O ×8; neighbours 1 U at 1.77 Å, 1 K at 3.30 Å
F ×8; neighbours 2 U at 2.25–2.34 Å, 1 K at 2.89 Å
F ×8; neighbours 1 U at 2.21 Å, 2 K at 2.59–2.64 Å
F ×8; neighbours 2 U at 2.31 Å, 1 K at 3.11 Å
F ×8; neighbours 2 U at 2.29–2.41 Å, 1 K at 2.75 Å
Volume 373.4 Å³ per formula unit, formation energy -54.49 eV per formula unit

---

### K2ZnZr2H12O6F12
Space group P2_1/c (No. 14), 70 atoms in the conventional cell
Cell: a = 6.549 Å, b = 9.950 Å, c = 12.852 Å, β = 114.42 °
K ×4; neighbours 6 F at 2.63–3.18 Å, 3 O at 2.84–3.37 Å
Zr ×4; neighbours 7 F at 1.98–2.16 Å
Zn ×2; neighbours 6 O at 2.07–2.11 Å
H ×4; neighbours 1 O at 0.98 Å
H ×4; neighbours 1 O at 0.97 Å
H ×4; neighbours 1 O at 0.97 Å
H ×4; neighbours 1 O at 0.97 Å
H ×4; neighbours 1 O at 0.97 Å
H ×4; neighbours 1 O at 0.97 Å
O ×4; neighbours 2 H at 0.97 Å, 1 Zn at 2.07 Å, 1 K at 2.84 Å
O ×4; neighbours 2 H at 0.97 Å, 1 Zn at 2.10 Å, 1 K at 3.37 Å
O ×4; neighbours 2 H at 0.97 Å, 1 Zn at 2.11 Å, 1 K at 3.05 Å
F ×4; neighbours 1 Zr at 2.01 Å, 1 K at 2.63 Å
F ×4; neighbours 1 Zr at 2.08 Å, 1 K at 2.75 Å
F ×4; neighbours 1 Zr at 1.98 Å, 2 K at 2.72–3.18 Å
F ×4; neighbours 2 Zr at 2.14–2.16 Å
F ×4; neighbours 1 Zr at 2.03 Å, 1 K at 2.70 Å
F ×4; neighbours 1 Zr at 2.06 Å, 1 K at 2.75 Å
Volume 381.3 Å³ per formula unit, formation energy -81.58 eV per formula unit